Crystal structures (computed, from a machine-learned potential, ±3 kJ/mol per atom)

BaSr2Sn3O9
Space group C2 (No. 5), 60 atoms in the conventional cell
Cell: a = 9.900 Å, b = 5.755 Å, c = 13.982 Å, β = 90.25 °
Ba ×4 at 0.3333 0.9986 0.6673; neighbours 12 O at 2.65–3.10 Å
Sr ×2 at 0.5000 0.4977 0.0000; neighbours 12 O at 2.52–3.24 Å
Sr ×2 at 0.5000 0.5045 0.5000; neighbours 12 O at 2.57–3.19 Å
Sr ×4 at 0.3330 0.0067 0.1647; neighbours 12 O at 2.54–3.22 Å
Sn ×4 at 0.6665 0.9994 0.5840; neighbours 6 O at 2.04 Å
Sn ×4 at 0.9995 0.0003 0.2478; neighbours 6 O at 2.04 Å
Sn ×4 at 0.3337 0.0012 0.9180; neighbours 6 O at 2.04 Å
O ×4 at 0.2703 0.7407 0.5061; neighbours 2 Sn at 2.04 Å, 2 Sr at 2.65–3.08 Å, 2 Ba at 2.77–2.97 Å
O ×4 at 0.6070 0.7374 0.1704; neighbours 2 Sn at 2.04 Å, 3 Sr at 2.60–3.12 Å, 1 Ba at 2.78 Å
O ×4 at 0.4430 0.2428 0.8442; neighbours 2 Sn at 2.04 Å, 3 Sr at 2.60–3.13 Å, 1 Ba at 3.04 Å
O ×4 at 0.5988 0.2448 0.6779; neighbours 2 Sn at 2.04 Å, 2 Sr at 2.68–3.06 Å, 2 Ba at 2.75–2.99 Å
O ×4 at 0.4329 0.7440 0.3430; neighbours 2 Sn at 2.04 Å, 2 Sr at 2.67–3.07 Å, 2 Ba at 2.74–2.99 Å
O ×4 at 0.2779 0.2612 0.0090; neighbours 2 Sn at 2.04 Å, 4 Sr at 2.59–3.14 Å
O ×2 at 0.5000 0.0582 0.5000; neighbours 2 Sn at 2.05 Å, 2 Sr at 2.57–3.19 Å, 2 Ba at 2.89 Å
O ×4 at 0.8337 0.0661 0.1643; neighbours 2 Sn at 2.05 Å, 3 Sr at 2.54–3.22 Å, 1 Ba at 2.91 Å
O ×4 at 0.8333 0.9591 0.6681; neighbours 2 Sn at 2.04 Å, 2 Ba at 2.65–3.10 Å, 2 Sr at 2.88 Å
O ×2 at 0.5000 0.9350 0.0000; neighbours 2 Sn at 2.04 Å, 4 Sr at 2.52–3.24 Å
Volume 199.1 Å³ per formula unit, formation energy −3751 kJ/mol

BaYSn4O7
Space group P31c (No. 159), 26 atoms in the conventional cell
Cell: a = 6.325 Å, c = 14.453 Å
Ba ×2 at 0.3333 0.6667 0.5540; neighbours 6 O at 2.69–2.82 Å
Y ×2 at 0.3333 0.6667 0.1237; neighbours 6 O at 2.27–2.30 Å
Sn ×6 at 0.1906 0.8490 0.7943; neighbours 3 O at 2.12–2.29 Å
Sn ×2 at 0.0000 0.0000 0.5638; neighbours 4 O at 1.92–2.01 Å
O ×6 at 0.2428 0.9108 0.0373; neighbours 1 Sn at 1.92 Å, 1 Y at 2.27 Å, 1 Ba at 2.69 Å
O ×2 at 0.0000 0.0000 0.2029; neighbours 4 Sn at 2.01–2.29 Å
O ×6 at 0.4658 0.4868 0.7088; neighbours 2 Sn at 2.12–2.17 Å, 1 Y at 2.30 Å, 1 Ba at 2.82 Å
Volume 250.4 Å³ per formula unit, formation energy −2571 kJ/mol